# Crystal structure (calculated, from a machine-learned potential, ±3 kJ/mol per atom)

K5V3O10
Space group P4_12_12 (No. 92), 72 atoms in the conventional cell
Cell: a = 8.115 Å, c = 18.593 Å
K ×4 at 0.7340 0.7340 0.0000; neighbours 6 O at 2.65–2.72 Å
K ×8 at 0.5035 0.4706 0.1128; neighbours 9 O at 2.61–3.53 Å
K ×8 at 0.0141 0.5205 0.3846; neighbours 9 O at 2.71–3.55 Å
V ×4 at 0.3083 0.6917 0.2500; neighbours 4 O at 1.65–1.78 Å
V ×8 at 0.7368 0.7283 0.2337; neighbours 4 O at 1.67–1.84 Å
O ×8 at 0.0955 0.1813 0.2361; neighbours 1 V at 1.67 Å, 4 K at 2.64–3.17 Å
O ×8 at 0.4416 0.1645 0.2373; neighbours 1 V at 1.68 Å, 4 K at 2.70–3.43 Å
O ×8 at 0.2694 0.2618 0.3574; neighbours 1 V at 1.69 Å, 5 K at 2.65–3.04 Å
O ×8 at 0.2118 0.7544 0.3232; neighbours 1 V at 1.65 Å, 4 K at 2.61–3.53 Å
O ×8 at 0.2792 0.4775 0.2339; neighbours 2 V at 1.78–1.84 Å, 4 K at 2.80–3.55 Å
Volume 306.1 Å³ per formula unit, formation energy -4203 kJ/mol